Relaxed crystal structures (calculated, machine-learned potential, ±0.05 eV per atom)

### BiN6Br7F4
Space group P1 (No. 1), 72 atoms in the conventional cell
Cell: a = 10.428 Å, b = 13.168 Å, c = 13.323 Å, α = 99.69 °, β = 98.16 °, γ = 92.17 °
Bi: neighbours 1 to 2 F at 2.07–2.78 Å, 2 to 4 Br at 2.56–3.53 Å, 0 to 3 N at 2.25–2.89 Å
Br: neighbours 0 to 1 N at 1.74–2.04 Å, 0 to 2 Bi at 2.56–3.53 Å, 0 to 1 Br at 2.31 Å, 0 to 2 F at 1.79–2.02 Å
N: neighbours 0 to 1 N at 1.10–1.21 Å, 0 to 1 Br at 1.74–2.04 Å, 0 to 1 F at 1.37–1.48 Å, 0 to 1 Bi at 2.25–2.89 Å
F: neighbours 0 to 1 N at 1.37–1.48 Å, 0 to 2 Bi at 2.07–2.78 Å, 0 to 1 Br at 1.79–2.02 Å
Volume 445.4 Å³ per formula unit, formation energy 3.96 eV per formula unit

### NdNiBi
Space group F-43m (No. 216), 12 atoms in the conventional cell
Cell: a = 6.521 Å
Nd ×4; neighbours 4 Ni at 2.82 Å, 6 Bi at 3.26 Å, 12 Nd at 4.61 Å
Ni ×4; neighbours 4 Bi at 2.82 Å, 4 Nd at 2.82 Å
Bi ×4; neighbours 4 Ni at 2.82 Å, 6 Nd at 3.26 Å
Volume 69.3 Å³ per formula unit, formation energy -2.44 eV per formula unit

### YNiP
Space group F-43m (No. 216), 12 atoms in the conventional cell
Cell: a = 5.919 Å
Y ×4; neighbours 4 Ni at 2.56 Å, 6 P at 2.96 Å, 12 Y at 4.19 Å
Ni ×4; neighbours 4 Y at 2.56 Å, 4 P at 2.56 Å
P ×4; neighbours 4 Ni at 2.56 Å, 6 Y at 2.96 Å
Volume 51.8 Å³ per formula unit, formation energy -3.07 eV per formula unit

### MgSmSe3
Space group R-3 (No. 148), 30 atoms in the conventional cell
Cell: a = 7.136 Å, c = 17.862 Å
Sm ×6; neighbours 6 Se at 2.84–2.90 Å
Mg ×6; neighbours 6 Se at 2.64–2.79 Å
Se ×18; neighbours 2 Mg at 2.64–2.79 Å, 2 Sm at 2.84–2.90 Å
Volume 131.3 Å³ per formula unit, formation energy -6.99 eV per formula unit

### ErCu4Al
Space group P-6m2 (No. 187), 6 atoms in the conventional cell
Cell: a = 5.105 Å, c = 4.035 Å
Er ×1; neighbours 3 Al at 2.95 Å, 15 Cu at 2.95–3.25 Å, 2 Er at 4.03 Å
Al ×1; neighbours 9 Cu at 2.50–2.95 Å, 3 Er at 2.95 Å
Cu ×1; neighbours 6 Cu at 2.49 Å, 3 Al at 2.95 Å, 3 Er at 2.95 Å
Cu ×3; neighbours 6 Cu at 2.49–2.56 Å, 2 Al at 2.50 Å, 4 Er at 3.25 Å
Volume 91.1 Å³ per formula unit, formation energy -1.45 eV per formula unit

### Nd2BC
Space group C2/m (No. 12), 16 atoms in the conventional cell
Cell: a = 13.001 Å, b = 3.606 Å, c = 9.440 Å, β = 131.31 °
Nd ×4; neighbours 3 C at 2.42–2.54 Å, 2 B at 2.88 Å, 11 Nd at 3.56–4.21 Å
Nd ×4; neighbours 2 C at 2.57 Å, 4 B at 2.69–2.86 Å, 11 Nd at 3.56–4.20 Å
B ×4; neighbours 1 C at 1.50 Å, 1 B at 1.66 Å, 6 Nd at 2.69–2.88 Å
C ×4; neighbours 1 B at 1.50 Å, 5 Nd at 2.42–2.57 Å
Volume 83.1 Å³ per formula unit, formation energy -1.64 eV per formula unit

### SBr3
Space group I4/mmm (No. 139), 8 atoms in the conventional cell
Cell: a = 3.833 Å, c = 13.631 Å
S ×2
Br ×4; neighbours 4 Br at 2.71 Å
Br ×2
Volume 100.1 Å³ per formula unit, formation energy 2.14 eV per formula unit

### LiMoIO6
Space group P2_1 (No. 4), 18 atoms in the conventional cell
Cell: a = 5.405 Å, b = 5.284 Å, c = 8.927 Å, β = 106.95 °
Li ×2; neighbours 4 O at 1.93–2.00 Å
Mo ×2; neighbours 6 O at 1.72–2.14 Å
I ×2; neighbours 3 O at 1.79–1.82 Å
O ×2; neighbours 1 I at 1.80 Å, 1 Li at 2.00 Å
O ×2; neighbours 1 Mo at 1.72 Å, 1 Li at 1.96 Å
O ×2; neighbours 1 I at 1.82 Å, 1 Mo at 2.14 Å
O ×2; neighbours 1 I at 1.79 Å, 2 Li at 1.93–1.95 Å
O ×2; neighbours 2 Mo at 1.78–2.14 Å
O ×2; neighbours 2 Mo at 1.77–2.13 Å
Volume 121.9 Å³ per formula unit, formation energy -13.16 eV per formula unit